## Relaxed crystal structures (calculated, machine-learned potential, ±5 kJ/mol per atom)

Li4Ni2Mn3Cr3O16
Space group Cm (No. 8), 56 atoms in the conventional cell
Cell: a = 9.851 Å, b = 5.681 Å, c = 9.468 Å, β = 90.20 °
Li ×2 at 0.8312 0.5000 0.1066
Li ×2 at 0.9991 0.0000 0.0022
Li ×2 at 0.5015 0.5000 0.5024
Li ×2 at 0.6648 0.0000 0.6061
Mn ×2 at 0.6714 0.5000 0.7831
Mn ×4 at 0.5863 0.7538 0.2839
Cr ×4 at 0.9184 0.2531 0.7879
Cr ×2 at 0.8342 0.0000 0.2902
Ni ×2 at 0.8319 0.5000 0.5115
Ni ×2 at 0.6665 0.0000 0.0132
O ×4 at 0.9185 0.2387 0.3914
O ×2 at 0.9811 0.5000 0.6704
O ×2 at 0.8300 0.5000 0.8964
O ×2 at 0.5045 0.5000 0.6855
O ×2 at 0.5040 0.5000 0.1861
O ×4 at 0.7585 0.2755 0.6699
O ×2 at 0.8387 0.0000 0.8895
O ×2 at 0.6586 0.5000 0.3936
O ×4 at 0.7413 0.7768 0.1706
O ×2 at 0.6631 0.0000 0.3943
O ×4 at 0.5780 0.7411 0.8924
O ×2 at 0.5166 0.0000 0.1691
Volume 264.9 Å³ per formula unit, formation energy -5296 kJ/mol

---

Ca2Sn3O8
Space group C2/m (No. 12), 26 atoms in the conventional cell
Cell: a = 11.317 Å, b = 6.315 Å, c = 5.303 Å, β = 110.66 °
Ca ×4 at 0.7202 0.0000 0.1555
Sn ×2 at 0.5000 0.5000 0.0000
Sn ×4 at 0.0000 0.7380 0.5000
O ×4 at 0.8917 0.5000 0.5564
O ×4 at 0.8989 0.0000 0.5863
O ×8 at 0.6084 0.7203 0.8970
Volume 177.3 Å³ per formula unit, formation energy -3076 kJ/mol

---

EuCrHO5
Space group P2_1/c (No. 14), 64 atoms in the conventional cell
Cell: a = 8.254 Å, b = 11.329 Å, c = 11.351 Å, β = 132.59 °
Eu ×4 at 0.2849 0.9447 0.1550
Eu ×4 at 0.2390 0.0757 0.8180
Cr ×4 at 0.8965 0.8113 0.5364
Cr ×4 at 0.3624 0.6763 0.9954
H ×4 at 0.9619 0.9174 0.8111
H ×4 at 0.5417 0.1267 0.1558
O ×4 at 0.9857 0.6966 0.5062
O ×4 at 0.0202 0.9906 0.8714
O ×4 at 0.7980 0.7635 0.6143
O ×4 at 0.5495 0.5884 0.1442
O ×4 at 0.3648 0.6764 0.8522
O ×4 at 0.4057 0.8161 0.0612
O ×4 at 0.1215 0.6315 0.9195
O ×4 at 0.7053 0.8823 0.3635
O ×4 at 0.4683 0.0544 0.0972
O ×4 at 0.0987 0.9014 0.6666
Volume 97.7 Å³ per formula unit, formation energy -1706 kJ/mol

---

SiC
Space group P6_3mc (No. 186), 8 atoms in the conventional cell
Cell: a = 3.071 Å, c = 10.055 Å
Si ×2 at 0.6667 0.3333 0.9378
Si ×2 at 0.0000 0.0000 0.6879
C ×2 at 0.6667 0.3333 0.7498
C ×2 at 0.0000 0.0000 0.5005
Volume 20.5 Å³ per formula unit, formation energy -70 kJ/mol
Same arrangement of atoms: MgO, ZnS, FeO, GaN

---

CaTm2O4
Space group Cmcm (No. 63), 28 atoms in the conventional cell
Cell: a = 3.259 Å, b = 10.837 Å, c = 10.751 Å
Ca ×4 at 0.0000 0.1128 0.2500
Tm ×8 at 0.0000 0.3677 0.4261
O ×4 at 0.5000 0.5000 0.0000
O ×4 at 0.0000 0.4641 0.2500
O ×8 at 0.0000 0.2674 0.6127
Volume 94.9 Å³ per formula unit, formation energy -2506 kJ/mol

---

YB2C
Space group P4_2/mbc (No. 135), 32 atoms in the conventional cell
Cell: a = 6.772 Å, c = 7.413 Å
Y ×8 at 0.3092 0.8092 0.7500
B ×8 at 0.1526 0.0345 0.0000
B ×8 at 0.0975 0.5942 0.0000
C ×8 at 0.1770 0.0409 0.5000
Volume 42.5 Å³ per formula unit, formation energy -239 kJ/mol
Same arrangement of atoms: TmB2C, TbB2C, HoB2C, YbB2C